Crystal structures (calculated, ±1.2 kcal/mol per atom)

Li4Fe3H2P4O16
Space group P-1 (No. 2), 58 atoms in the conventional cell
Cell: a = 8.562 Å, b = 9.076 Å, c = 9.279 Å, α = 95.57 °, β = 90.15 °, γ = 115.80 °
Li ×2; neighbours 4 O at 1.86–2.11 Å
Li ×2; neighbours 5 O at 1.94–2.42 Å
Li ×2; neighbours 3 O at 1.87–1.91 Å
Li ×2; neighbours 5 O at 1.92–2.48 Å
Fe ×2; neighbours 6 O at 2.05–2.54 Å
Fe ×2; neighbours 5 O at 2.02–2.14 Å
Fe ×1; neighbours 6 O at 2.07–2.41 Å
Fe ×1; neighbours 6 O at 2.06–2.41 Å
P ×2; neighbours 4 O at 1.53–1.55 Å
P ×2; neighbours 4 O at 1.52–1.55 Å
P ×2; neighbours 4 O at 1.51–1.57 Å
P ×2; neighbours 4 O at 1.52–1.57 Å
H ×2; neighbours 1 O at 1.06 Å
H ×2; neighbours 1 O at 1.03 Å
O ×2; neighbours 1 P at 1.52 Å, 1 Li at 1.86 Å
O ×2; neighbours 1 H at 1.06 Å, 1 P at 1.57 Å, 1 Li at 1.91 Å
O ×2; neighbours 1 P at 1.54 Å, 1 Li at 1.94 Å, 1 Fe at 2.09 Å
O ×2; neighbours 1 P at 1.55 Å, 1 Fe at 2.06 Å, 1 Li at 2.13 Å
O ×2; neighbours 1 P at 1.55 Å, 2 Li at 2.05–2.11 Å, 1 Fe at 2.13 Å
O ×2; neighbours 1 P at 1.53 Å, 1 Li at 1.87 Å
O ×2; neighbours 1 H at 1.03 Å, 1 P at 1.57 Å, 1 Li at 1.94 Å
O ×2; neighbours 1 P at 1.52 Å, 1 Fe at 2.03 Å, 1 Li at 2.06 Å
O ×2; neighbours 1 P at 1.54 Å, 1 Li at 1.92 Å, 1 Fe at 2.05 Å
O ×2; neighbours 1 P at 1.55 Å, 2 Fe at 2.07–2.54 Å, 1 Li at 2.09 Å
O ×2; neighbours 1 P at 1.53 Å, 2 Fe at 2.07–2.13 Å, 1 Li at 2.48 Å
O ×2; neighbours 1 P at 1.54 Å, 1 Li at 1.89 Å, 1 Fe at 2.02 Å
O ×2; neighbours 1 P at 1.53 Å, 2 Fe at 2.14–2.41 Å, 1 Li at 2.19 Å
O ×2; neighbours 1 P at 1.52 Å, 1 Li at 2.11 Å, 2 Fe at 2.14–2.41 Å
O ×2; neighbours 1 P at 1.53 Å, 2 Fe at 2.07–2.13 Å, 1 Li at 2.42 Å
O ×2; neighbours 1 P at 1.51 Å, 1 Li at 2.05 Å, 1 Fe at 2.05 Å
Volume 322.7 Å³ per formula unit, formation energy -1499 kcal/mol

---

Li3Mn3FeO8
Space group Cc (No. 9), 60 atoms in the conventional cell
Cell: a = 5.814 Å, b = 9.902 Å, c = 9.355 Å, β = 90.84 °
Li ×4; neighbours 6 O at 1.92–2.27 Å
Li ×4; neighbours 6 O at 1.95–2.31 Å
Li ×4; neighbours 6 O at 1.95–2.32 Å
Mn ×4; neighbours 6 O at 1.90–2.15 Å
Mn ×4; neighbours 6 O at 1.91–2.12 Å
Mn ×4; neighbours 6 O at 1.89–1.95 Å
Fe ×4; neighbours 6 O at 1.93–2.14 Å
O ×4; neighbours 3 Mn at 1.90–2.12 Å, 3 Li at 1.97–2.17 Å
O ×4; neighbours 2 Mn at 1.95–1.97 Å, 1 Fe at 1.98 Å, 2 Li at 2.27–2.32 Å
O ×4; neighbours 2 Mn at 1.91–1.98 Å, 2 Li at 1.95–2.00 Å, 1 Fe at 2.13 Å
O ×4; neighbours 2 Mn at 1.94–1.98 Å, 1 Fe at 1.98 Å, 2 Li at 2.16 Å
O ×4; neighbours 3 Mn at 1.91–2.12 Å, 3 Li at 2.04–2.31 Å
O ×4; neighbours 2 Mn at 1.91–2.15 Å, 2 Li at 1.92–1.95 Å, 1 Fe at 2.06 Å
O ×4; neighbours 2 Mn at 1.93–1.95 Å, 2 Li at 2.00 Å, 1 Fe at 2.14 Å
O ×4; neighbours 2 Mn at 1.89–2.13 Å, 1 Fe at 1.93 Å, 2 Li at 2.10–2.27 Å
Volume 134.6 Å³ per formula unit, formation energy -699 kcal/mol

---

Li6CoCr3P6O24
Space group P1 (No. 1), 40 atoms in the conventional cell
Cell: a = 8.151 Å, b = 8.164 Å, c = 8.743 Å, α = 62.33 °, β = 89.85 °, γ = 60.21 °
Li ×1; neighbours 4 O at 1.93–2.41 Å
Li ×1; neighbours 4 O at 1.90–2.03 Å
Li ×1; neighbours 4 O at 1.92–2.05 Å
Li ×1; neighbours 4 O at 1.88–2.04 Å
Li ×1; neighbours 4 O at 1.94–2.23 Å
Li ×1; neighbours 4 O at 1.90–2.04 Å
Cr ×1; neighbours 6 O at 1.94–1.99 Å
Cr ×1; neighbours 6 O at 1.92–2.01 Å
Cr ×1; neighbours 6 O at 1.91–2.00 Å
Co ×1; neighbours 6 O at 1.88–1.94 Å
P ×1; neighbours 4 O at 1.49–1.57 Å
P ×1; neighbours 4 O at 1.51–1.54 Å
P ×1; neighbours 4 O at 1.52–1.54 Å
P ×1; neighbours 4 O at 1.52–1.54 Å
P ×1; neighbours 4 O at 1.52–1.54 Å
P ×1; neighbours 4 O at 1.50–1.57 Å
O ×1; neighbours 1 P at 1.50 Å, 1 Cr at 1.92 Å
O ×1; neighbours 1 P at 1.52 Å, 1 Li at 1.97 Å, 1 Cr at 1.98 Å
O ×1; neighbours 1 P at 1.53 Å, 1 Li at 1.97 Å, 1 Cr at 1.98 Å
O ×1; neighbours 1 P at 1.52 Å, 1 Cr at 1.96 Å, 1 Li at 2.23 Å
O ×1; neighbours 1 P at 1.53 Å, 1 Li at 1.99 Å, 1 Cr at 2.00 Å
O ×1; neighbours 1 P at 1.57 Å, 1 Co at 1.92 Å, 2 Li at 1.99–2.04 Å
O ×1; neighbours 1 P at 1.53 Å, 1 Li at 1.93 Å, 1 Cr at 1.96 Å
O ×1; neighbours 1 P at 1.54 Å, 1 Li at 1.92 Å, 1 Cr at 1.99 Å
O ×1; neighbours 1 P at 1.53 Å, 1 Li at 1.90 Å, 1 Cr at 2.01 Å
O ×1; neighbours 1 P at 1.54 Å, 1 Cr at 1.95 Å, 1 Li at 2.05 Å
O ×1; neighbours 1 P at 1.54 Å, 1 Co at 1.93 Å, 1 Li at 1.94 Å
O ×1; neighbours 1 P at 1.54 Å, 1 Li at 1.92 Å, 1 Cr at 1.94 Å
O ×1; neighbours 1 P at 1.54 Å, 1 Co at 1.88 Å, 1 Li at 1.91 Å
O ×1; neighbours 1 P at 1.53 Å, 1 Li at 1.98 Å, 1 Cr at 1.99 Å
O ×1; neighbours 1 P at 1.54 Å, 1 Co at 1.89 Å, 1 Li at 2.04 Å
O ×1; neighbours 1 P at 1.53 Å, 1 Li at 1.88 Å, 1 Cr at 2.00 Å
O ×1; neighbours 1 P at 1.53 Å, 1 Li at 1.90 Å, 1 Cr at 1.98 Å
O ×1; neighbours 1 P at 1.53 Å, 1 Co at 1.91 Å, 1 Li at 1.94 Å
O ×1; neighbours 1 P at 1.57 Å, 1 Cr at 1.99 Å, 2 Li at 1.99–2.03 Å
O ×1; neighbours 1 P at 1.53 Å, 1 Li at 1.96 Å, 1 Cr at 1.99 Å
O ×1; neighbours 1 P at 1.51 Å, 1 Cr at 1.93 Å, 1 Li at 2.41 Å
O ×1; neighbours 1 P at 1.54 Å, 1 Li at 1.92 Å, 1 Co at 1.94 Å
O ×1; neighbours 1 P at 1.52 Å, 1 Cr at 1.96 Å, 1 Li at 2.01 Å
O ×1; neighbours 1 P at 1.49 Å, 1 Cr at 1.91 Å
Volume 427.0 Å³ per formula unit, formation energy -2298 kcal/mol

---

Sr3CaAl8
Space group R3m (No. 160), 36 atoms in the conventional cell
Cell: a = 5.788 Å, c = 28.367 Å
Sr ×3; neighbours 12 Al at 3.39–3.42 Å, 4 Sr at 3.55 Å
Sr ×3; neighbours 12 Al at 3.36–3.39 Å, 3 Ca at 3.54 Å, 1 Sr at 3.55 Å
Sr ×3; neighbours 12 Al at 3.40–3.43 Å, 1 Ca at 3.54 Å, 3 Sr at 3.55 Å
Ca ×3; neighbours 12 Al at 3.37–3.39 Å, 4 Sr at 3.54 Å
Al ×3; neighbours 6 Al at 2.87 Å, 3 Sr at 3.39 Å, 3 Ca at 3.39 Å
Al ×3; neighbours 6 Al at 2.91 Å, 6 Sr at 3.39 Å
Al ×9; neighbours 6 Al at 2.87–2.92 Å, 4 Sr at 3.36–3.42 Å, 2 Ca at 3.38 Å
Al ×9; neighbours 6 Al at 2.87–2.91 Å, 1 Ca at 3.37 Å, 5 Sr at 3.38–3.43 Å
Volume 274.3 Å³ per formula unit, formation energy -80 kcal/mol
Same arrangement of atoms: Zr3TiFe8, Tb3HoCo8, LaTh3Ru8, Ce3UAl8

---

TbAgAs2
Space group Pnma (No. 62), 16 atoms in the conventional cell
Cell: a = 20.569 Å, b = 3.941 Å, c = 3.956 Å
Tb ×4; neighbours 8 As at 2.93–3.09 Å, 4 Ag at 3.42 Å, 4 Tb at 3.94–3.96 Å
Ag ×4; neighbours 4 As at 2.75 Å, 4 Ag at 2.79 Å, 4 Tb at 3.42 Å
As ×4; neighbours 2 As at 2.61 Å, 4 Tb at 3.01–3.09 Å
As ×4; neighbours 4 Ag at 2.75 Å, 4 Tb at 2.93 Å
Volume 80.2 Å³ per formula unit, formation energy -82 kcal/mol

---

CuLaO2F
Space group Imma (No. 74), 20 atoms in the conventional cell
Cell: a = 5.458 Å, b = 8.390 Å, c = 5.526 Å
La ×4; neighbours 4 F at 2.36–3.17 Å, 8 O at 2.40–3.35 Å
Cu ×4; neighbours 4 O at 2.01 Å, 2 F at 2.18 Å
O ×8; neighbours 2 Cu at 2.01 Å, 4 La at 2.40–3.35 Å
F ×4; neighbours 2 Cu at 2.18 Å, 4 La at 2.36–3.17 Å
Volume 63.3 Å³ per formula unit, formation energy -306 kcal/mol